Solid-state reactions, energies at 0 K (computed)

3 HgF2 + 2 AsF3 -> Hg3As2F12   -1.46 ± 0.12 eV
Zr3N4 + 4 Sr3N2 -> 3 Sr4ZrN4   -4.41 ± 0.9 eV
3 KF + BeF2 -> K3BeF5   -1.04 ± 0.07 eV

* * *

Bond lengths by coordination number

| bond | neighbours | average length, median (Å) | average length, middle 80% (Å) | crystals | example |
| --- | --- | --- | --- | --- | --- |
| Hg(I)–F | 6 | 2.48 | 2.42–2.56 | 17 | Rb2HgScF6 |

* * *

Lowest-energy products of mixtures of solids, 0 K

Hg2F2 + Cu → 2 Hg + CuF2   −0.54 ± 0.1 eV
SiCl4 + 4 Tl → Si + 4 TlCl   −0.99 ± 0.18 eV
WSe2 + Ce2Se3: no products of lower energy found

* * *

Coordination of Hg by F alone, 100 crystal sites

neighbours: 6, 8, 7, 2, 1, 3, other
share: 74%, 11%, 4%, 4%, 3%, 3%, 1%

* * *

Lowest-energy products of mixtures of solids, 0 K

HgF2 + 2 Li ⟶ Hg + 2 LiF
Formation energies (kJ/mol): HgF2 -446; Li 0; Hg 0; LiF -620.
ΔE = 1×(0) + 2×(-620) − 1×(-446) − 2×(0) = -794 ± 10 kJ/mol

AlF3 + 3 K ⟶ Al + 3 KF
Formation energies (kJ/mol): AlF3 -1515; K 0; Al 0; KF -568.
ΔE = 1×(0) + 3×(-568) − 1×(-1515) − 3×(0) = -189 ± 13 kJ/mol

* * *

Na2HgAF6 (Fm-3m), A = Sc, Mn, Fe, Co and Ni (±0.03 eV/atom)

- Na2HgScF6: a 8.862 Å, volume per formula unit 174.0 Å³, energy of formation -2.780 eV/atom
- Na2HgMnF6: a 8.592 Å, volume per formula unit 158.6 Å³, energy of formation -2.379 eV/atom
- Na2HgFeF6: a 8.646 Å, volume per formula unit 161.6 Å³, energy of formation -2.185 eV/atom
- Na2HgCoF6: a 8.453 Å, volume per formula unit 151.0 Å³, energy of formation -2.196 eV/atom
- Na2HgNiF6: a 8.384 Å, volume per formula unit 147.3 Å³, energy of formation -2.190 eV/atom

* * *

Lowest-energy products of mixtures of solids, 0 K

2 HgF2 + Hf = 2 Hg + HfF4   -1049 ± 13 kJ/mol
LiI + NdI3: no products of lower energy found
AcN + Cr: no products of lower energy found
Li2S + OsS2: no products of lower energy found
GaCl3 + Re: no products of lower energy found
Li2O + Cd: no products of lower energy found
ZnSe + Rh2Se3: no products of lower energy found
Ac2O3 + Cr: no products of lower energy found

* * *

Crystal structures (±0.03 eV per atom)

### HgO2F2
Space group P2_1/c (No. 14), 20 atoms in the conventional cell
Cell: a = 8.187 Å, b = 6.079 Å, c = 8.590 Å, β = 119.95 °
Hg ×4 at 0.5783 0.7562 0.1242; neighbours 5 F at 1.99–2.59 Å
O ×4 at 0.9435 0.4950 0.4206; neighbours 1 O at 1.21 Å
O ×4 at 0.0680 0.4941 0.9903; neighbours 1 O at 1.21 Å
F ×4 at 0.6973 0.0257 0.0943; neighbours 2 Hg at 1.99–2.48 Å
F ×4 at 0.5127 0.9648 0.3413; neighbours 3 Hg at 2.00–2.59 Å
Volume 92.6 Å³ per formula unit, formation energy −4.20 eV per formula unit

### Hg4OF6
Space group P6_3mc (No. 186), 22 atoms in the conventional cell
Cell: a = 7.686 Å, c = 5.981 Å
Hg ×6 at 0.8178 0.1822 0.0004; neighbours 1 O at 2.15 Å, 5 F at 2.24–2.50 Å
Hg ×2 at 0.6667 0.3333 0.4749; neighbours 1 O at 2.09 Å, 3 F at 2.26 Å
O ×2 at 0.3333 0.6667 0.6248; neighbours 4 Hg at 2.09–2.15 Å
F ×6 at 0.4614 0.5386 0.2239; neighbours 3 Hg at 2.26–2.50 Å
F ×6 at 0.8731 0.1269 0.3994; neighbours 3 Hg at 2.24–2.50 Å
Volume 153.0 Å³ per formula unit, formation energy −14.94 eV per formula unit

### Hg2PO3F
Space group Ibam (No. 72), 56 atoms in the conventional cell
Cell: a = 9.289 Å, b = 12.222 Å, c = 8.476 Å
Hg ×16 at 0.2057 0.1018 0.7751; neighbours 3 O at 2.31–2.45 Å, 1 Hg at 2.53 Å
P ×8 at 0.4548 0.2416 0.0000; neighbours 3 O at 1.50–1.52 Å, 1 F at 1.56 Å
O ×16 at 0.3642 0.2382 0.8505; neighbours 1 P at 1.52 Å, 2 Hg at 2.31 Å
O ×8 at 0.4355 0.6681 0.0000; neighbours 1 P at 1.50 Å, 2 Hg at 2.45 Å
F ×8 at 0.4623 0.1305 0.5000; neighbours 1 P at 1.56 Å
Volume 120.3 Å³ per formula unit, formation energy −12.09 eV per formula unit

### Hg2SiO4F6
Space group P-1 (No. 2), 13 atoms in the conventional cell
Cell: a = 4.977 Å, b = 4.977 Å, c = 6.902 Å, α = 78.08 °, β = 69.03 °, γ = 84.12 °
Si ×1 at 0.5000 0.0000 0.5000; neighbours 6 F at 1.67 Å
Hg ×1 at 0.0000 0.0000 0.0000; neighbours 2 O at 2.12 Å, 4 F at 2.56–2.61 Å
Hg ×1 at 0.0000 0.5000 0.5000; neighbours 2 O at 2.25 Å, 6 F at 2.42–2.64 Å
O ×2 at 0.4825 0.6183 0.0616; neighbours 2 O at 1.39–1.55 Å
O ×2 at 0.8139 0.3430 0.8496; neighbours 1 O at 1.39 Å, 2 Hg at 2.12–2.25 Å
F ×2 at 0.6374 0.7534 0.3545; neighbours 1 Si at 1.68 Å, 2 Hg at 2.48–2.61 Å
F ×2 at 0.7169 0.8876 0.6393; neighbours 1 Si at 1.67 Å, 1 Hg at 2.42 Å
F ×2 at 0.7565 0.2136 0.3294; neighbours 1 Si at 1.68 Å, 2 Hg at 2.56–2.64 Å
Volume 156.1 Å³ per formula unit, formation energy −20.93 eV per formula unit

### HgTeO3F
Space group Pc (No. 7), 24 atoms in the conventional cell
Cell: a = 6.435 Å, b = 7.238 Å, c = 7.603 Å, β = 93.92 °
Hg ×2 at 0.7756 0.1518 0.3476; neighbours 2 O at 2.00–2.03 Å
Hg ×2 at 0.3004 0.8955 0.6561; neighbours 4 O at 2.04–2.56 Å
Te ×2 at 0.9700 0.7162 0.3830; neighbours 4 O at 1.81–1.88 Å, 1 F at 1.97 Å
Te ×2 at 0.4270 0.3510 0.6047; neighbours 3 O at 1.88–2.15 Å, 1 F at 1.92 Å
O ×2 at 0.0031 0.9620 0.3183; neighbours 1 Te at 1.86 Å, 2 Hg at 2.03–2.56 Å
O ×2 at 0.5076 0.1087 0.6662; neighbours 1 Te at 1.88 Å, 1 Hg at 2.04 Å
O ×2 at 0.5210 0.6928 0.8662; neighbours 1 Te at 1.98 Å, 2 Hg at 2.00–2.53 Å
O ×2 at 0.0653 0.2982 0.1220; neighbours 1 Te at 1.88 Å, 1 Hg at 2.07 Å
O ×2 at 0.8083 0.5869 0.2228; neighbours 1 Te at 1.81 Å
O ×2 at 0.2396 0.3493 0.8283; neighbours 2 Te at 1.87–2.15 Å
F ×2 at 0.7109 0.7849 0.4905; neighbours 1 Te at 1.97 Å
F ×2 at 0.1623 0.2775 0.4939; neighbours 1 Te at 1.92 Å
Volume 88.3 Å³ per formula unit, formation energy −6.18 eV per formula unit

### Zn2Hg2OF6
Space group Fd-3m (No. 227), 88 atoms in the conventional cell, origin choice 2
Cell: a = 10.349 Å
Zn ×16 at 0.7500 0.7500 0.0000; neighbours 6 F at 1.99 Å
Hg ×16 at 0.7500 0.2500 0.0000; neighbours 2 O at 2.24 Å, 6 F at 2.56 Å
O ×8 at 0.1250 0.1250 0.6250; neighbours 4 Hg at 2.24 Å
F ×48 at 0.6250 0.4232 0.1250; neighbours 2 Zn at 1.99 Å, 2 Hg at 2.56 Å
Volume 138.5 Å³ per formula unit, formation energy −21.96 eV per formula unit

* * *

Lowest-energy products of mixtures of solids, 0 K

Hg2F2 + Rh: no products of lower energy found
PmI3 + BeI2: no products of lower energy found

* * *

HgF2 + Xe: no products of lower energy found
3 MoCl4 + 4 Nd ⟶ 3 Mo + 4 NdCl3   -28.63 ± 0.4 eV
PmBr3 + Ni: no products of lower energy found
Tb2Se3 + PbSe: no products of lower energy found